## Crystal structures (calculated, machine-learned potential, ±0.03 eV per atom)

### KCuPdSe5
Space group P2_1/m (No. 11), 16 atoms in the conventional cell
Cell: a = 6.128 Å, b = 7.247 Å, c = 8.841 Å, β = 102.68 °
K ×2 at 0.2382 0.2500 0.4560; neighbours 9 Se at 3.27–3.65 Å
Cu ×2 at 0.6189 0.7500 0.1069; neighbours 4 Se at 2.37–2.45 Å
Pd ×2 at 0.0000 0.5000 0.0000; neighbours 4 Se at 2.45 Å
Se ×2 at 0.2299 0.7500 0.1367; neighbours 1 Se at 2.34 Å, 2 Pd at 2.45 Å, 1 Cu at 2.45 Å
Se ×2 at 0.2226 0.7500 0.4005; neighbours 1 Se at 2.34 Å, 4 K at 3.27–3.65 Å
Se ×2 at 0.5381 0.2500 0.1667; neighbours 2 Se at 2.39 Å, 1 Cu at 2.40 Å, 1 K at 3.46 Å
Se ×4 at 0.8172 0.0138 0.2206; neighbours 1 Cu at 2.37 Å, 1 Se at 2.39 Å, 1 Pd at 2.45 Å, 2 K at 3.40–3.52 Å
Volume 191.5 Å³ per formula unit, formation energy -4.06 eV per formula unit

---

### KCu7S4
Space group P1 (No. 1), 12 atoms in the conventional cell
Cell: a = 3.826 Å, b = 7.311 Å, c = 7.408 Å, α = 86.10 °, β = 75.25 °, γ = 75.16 °
K ×1 at 0.9891 0.0013 0.0047; neighbours 8 S at 3.23–3.37 Å
Cu ×1 at 0.9980 0.3185 0.6113; neighbours 3 S at 2.26–2.35 Å
Cu ×1 at 0.9574 0.6635 0.3830; neighbours 3 S at 2.29–2.39 Å
Cu ×1 at 0.6684 0.3763 0.3335; neighbours 3 S at 2.29–2.34 Å
Cu ×1 at 0.3973 0.5989 0.6441; neighbours 3 S at 2.27–2.57 Å
Cu ×1 at 0.2665 0.9276 0.4973; neighbours 4 S at 2.25–2.86 Å
Cu ×1 at 0.2738 0.4413 0.0881; neighbours 4 S at 2.26–2.81 Å
Cu ×1 at 0.8064 0.5746 0.8841; neighbours 4 S at 2.30–2.89 Å
S ×1 at 0.2559 0.1923 0.3229; neighbours 5 Cu at 2.25–2.43 Å, 2 K at 3.23–3.31 Å
S ×1 at 0.7479 0.8199 0.6632; neighbours 6 Cu at 2.29–2.57 Å, 2 K at 3.36 Å
S ×1 at 0.5423 0.6705 0.1891; neighbours 7 Cu at 2.30–2.86 Å, 2 K at 3.25–3.33 Å
S ×1 at 0.4019 0.3204 0.7997; neighbours 6 Cu at 2.26–2.89 Å, 2 K at 3.23–3.37 Å
Volume 193.7 Å³ per formula unit, formation energy -5.40 eV per formula unit

---

### KCu4S3
Space group P4/mmm (No. 123), 8 atoms in the conventional cell
Cell: a = 3.853 Å, c = 9.257 Å
K ×1 at 0.5000 0.5000 0.5000; neighbours 8 S at 3.31 Å
Cu ×4 at 0.5000 0.0000 0.8392; neighbours 4 S at 2.31–2.43 Å
S ×1 at 0.5000 0.5000 0.0000; neighbours 8 Cu at 2.43 Å
S ×2 at 0.0000 0.0000 0.7024; neighbours 4 Cu at 2.31 Å, 4 K at 3.31 Å
Volume 137.5 Å³ per formula unit, formation energy -4.32 eV per formula unit

---

### KCuS
Space group Pnma (No. 62), 12 atoms in the conventional cell
Cell: a = 10.621 Å, b = 5.321 Å, c = 6.158 Å
K ×4 at 0.8468 0.7500 0.5223; neighbours 4 S at 3.12–3.16 Å
Cu ×4 at 0.0000 0.5000 0.0000; neighbours 2 S at 2.16 Å
S ×4 at 0.0907 0.7500 0.2270; neighbours 2 Cu at 2.16 Å, 4 K at 3.12–3.16 Å
Volume 87.0 Å³ per formula unit, formation energy -2.69 eV per formula unit

---

### KCu3S2
Space group C2/m (No. 12), 24 atoms in the conventional cell
Cell: a = 14.646 Å, b = 3.888 Å, c = 8.119 Å, β = 113.49 °
K ×4 at 0.1349 0.0000 0.5451; neighbours 7 S at 3.16–3.35 Å
Cu ×4 at 0.1882 0.5000 0.9259; neighbours 4 S at 2.25–2.85 Å
Cu ×4 at 0.0611 0.0000 0.9049; neighbours 3 S at 2.32–2.35 Å
Cu ×4 at 0.0949 0.5000 0.1425; neighbours 3 S at 2.27–2.37 Å
S ×4 at 0.0203 0.5000 0.7353; neighbours 4 Cu at 2.27–2.33 Å, 4 K at 3.16–3.32 Å
S ×4 at 0.3051 0.5000 0.8121; neighbours 6 Cu at 2.25–2.85 Å, 3 K at 3.22–3.35 Å
Volume 106.0 Å³ per formula unit, formation energy -3.78 eV per formula unit

---

### KCu2S2
Space group I4/mmm (No. 139), 10 atoms in the conventional cell
Cell: a = 3.779 Å, c = 13.179 Å
K ×2 at 0.5000 0.5000 0.5000; neighbours 8 S at 3.28 Å
Cu ×4 at 0.5000 0.0000 0.7500; neighbours 4 S at 2.34 Å
S ×4 at 0.0000 0.0000 0.6449; neighbours 4 Cu at 2.34 Å, 4 K at 3.28 Å
Volume 94.1 Å³ per formula unit, formation energy -3.40 eV per formula unit